CaFeO2 polymorphs (computed, machine-learned potential, ±0.6 kcal/mol)

A) P2_1/m, 47.0 Å³ per formula unit, energy above the lowest 1.6 kcal/mol
   Ca: 6 O at 2.24–2.45 Å
   Ca: 6 O at 2.31–2.35 Å
   Fe: 6 O at 2.09–2.28 Å
   Fe: 6 O at 2.00–2.34 Å
   O: 5 Fe at 2.00–2.34 Å, 1 Ca at 2.24 Å
   O: 3 Fe at 2.09–2.26 Å, 3 Ca at 2.32 Å
   O: 3 Fe at 2.10–2.27 Å, 3 Ca at 2.31–2.34 Å
   O: 1 Fe at 2.13 Å, 5 Ca at 2.34–2.45 Å
B) P-1, 54.1 Å³ per formula unit, energy above the lowest 9.6 kcal/mol
   Ca: 6 O at 2.22–2.48 Å
   Ca: 6 O at 2.36–2.45 Å
   Fe: 4 O at 1.89–2.20 Å
   Fe: 4 O at 1.86–2.21 Å
   O: 3 Fe at 1.98–2.20 Å, 3 Ca at 2.41–2.48 Å
   O: 2 Fe at 1.86–1.89 Å, 2 Ca at 2.36–2.45 Å
   O: 1 Fe at 2.13 Å, 4 Ca at 2.22–2.41 Å
   O: 2 Fe at 1.93–2.21 Å, 3 Ca at 2.32–2.43 Å
C) P4/mmm, 48.8 Å³ per formula unit, energy above the lowest 0.4 kcal/mol
   Ca: 8 O at 2.52 Å
   Fe: 4 O at 1.96 Å
   O: 2 Fe at 1.96 Å, 4 Ca at 2.52 Å
D) P-42_1m, 50.8 Å³ per formula unit, energy above the lowest 0.0 kcal/mol
   Ca: 6 O at 2.35–2.47 Å
   Fe: 4 O at 1.99 Å
   O: 2 Fe at 1.99 Å, 3 Ca at 2.35–2.47 Å
E) P-1, 53.5 Å³ per formula unit, energy above the lowest 6.8 kcal/mol
   Ca: 6 O at 2.30–2.44 Å
   Ca: 6 O at 2.32–2.40 Å
   Fe: 4 O at 2.05 Å
   Fe: 5 O at 1.95–2.46 Å
   O: 4 Fe at 2.00–2.46 Å, 1 Ca at 2.35 Å
   O: 2 Fe at 1.95–2.11 Å, 3 Ca at 2.32–2.40 Å
   O: 2 Fe at 2.05 Å, 3 Ca at 2.34–2.38 Å
   O: 1 Fe at 2.22 Å, 5 Ca at 2.30–2.44 Å

* * *

Relaxed crystal structures (±0.05 eV per atom)

### CaFeO2
Space group P-1 (No. 2), 16 atoms in the conventional cell
Cell: a = 3.080 Å, b = 8.224 Å, c = 8.481 Å, α = 85.80 °, β = 88.64 °, γ = 87.99 °
Ca ×2 at 0.7635 0.8168 0.0289; neighbours 6 O at 2.30–2.44 Å
Ca ×2 at 0.2734 0.9161 0.6719; neighbours 6 O at 2.32–2.40 Å
Fe ×2 at 0.1984 0.4559 0.1961; neighbours 4 O at 2.05 Å
Fe ×2 at 0.2714 0.7516 0.3595; neighbours 5 O at 1.95–2.46 Å
O ×2 at 0.3162 0.3863 0.7643; neighbours 4 Fe at 2.00–2.46 Å, 1 Ca at 2.35 Å
O ×2 at 0.2110 0.1678 0.5115; neighbours 2 Fe at 1.95–2.11 Å, 3 Ca at 2.32–2.40 Å
O ×2 at 0.7178 0.3056 0.1394; neighbours 2 Fe at 2.05 Å, 3 Ca at 2.34–2.38 Å
O ×2 at 0.2439 0.9542 0.1712; neighbours 1 Fe at 2.22 Å, 5 Ca at 2.30–2.44 Å
Volume 53.5 Å³ per formula unit, formation energy -9.00 eV per formula unit

### MgMnBiO5
Space group P2_1/c (No. 14), 32 atoms in the conventional cell
Cell: a = 5.256 Å, b = 11.514 Å, c = 7.730 Å, β = 113.22 °
Mg ×4 at 0.4452 0.9194 0.8218; neighbours 6 O at 2.03–2.14 Å
Mn ×4 at 0.8049 0.6493 0.0238; neighbours 4 O at 1.69–1.71 Å
Bi ×4 at 0.9312 0.0991 0.8216; neighbours 6 O at 2.15–2.67 Å
O ×4 at 0.2689 0.0752 0.6784; neighbours 1 Mn at 1.69 Å, 1 Mg at 2.12 Å, 1 Bi at 2.45 Å
O ×4 at 0.7036 0.9266 0.6734; neighbours 1 Mn at 1.69 Å, 1 Mg at 2.10 Å, 1 Bi at 2.37 Å
O ×4 at 0.8518 0.1768 0.3759; neighbours 1 Mn at 1.69 Å, 1 Mg at 2.03 Å, 1 Bi at 2.67 Å
O ×4 at 0.2360 0.5256 0.4828; neighbours 2 Mg at 2.06–2.14 Å, 2 Bi at 2.15–2.20 Å
O ×4 at 0.3181 0.2887 0.5095; neighbours 1 Mn at 1.71 Å, 1 Mg at 2.06 Å, 1 Bi at 2.36 Å
Volume 107.5 Å³ per formula unit, formation energy -14.21 eV per formula unit

### Fe2H3F2
Space group P-1 (No. 2), 28 atoms in the conventional cell
Cell: a = 5.950 Å, b = 6.177 Å, c = 7.745 Å, α = 107.13 °, β = 106.84 °, γ = 95.59 °
Fe ×2 at 0.4413 0.8910 0.6045; neighbours 3 H at 1.72–1.85 Å, 1 F at 1.94 Å, 2 Fe at 2.42–2.58 Å
Fe ×2 at 0.3921 0.4498 0.5986; neighbours 4 H at 1.62–2.01 Å, 1 F at 1.93 Å, 3 Fe at 2.43–2.50 Å
Fe ×2 at 0.9127 0.4022 0.6020; neighbours 3 H at 1.68–1.91 Å, 1 F at 1.92 Å, 3 Fe at 2.42–2.62 Å
Fe ×2 at 0.8965 0.9249 0.5929; neighbours 3 H at 1.69–1.84 Å, 1 F at 1.92 Å, 2 Fe at 2.46–2.50 Å
H ×2 at 0.5817 0.8421 0.4353; neighbours 4 Fe at 1.72–1.84 Å
H ×2 at 0.2861 0.3752 0.3670; neighbours 3 Fe at 1.62–2.01 Å
H ×2 at 0.7736 0.3200 0.3647; neighbours 3 Fe at 1.68–1.85 Å
H ×2 at 0.0869 0.1932 0.6289; neighbours 3 Fe at 1.69–1.81 Å
H ×1 at 0.0000 0.5000 0.0000
H ×1 at 0.0000 0.0000 0.0000
H ×1 at 0.5000 0.5000 0.0000
H ×1 at 0.5000 0.0000 0.0000
F ×2 at 0.4590 0.9563 0.1208; neighbours 1 Fe at 1.94 Å
F ×2 at 0.4659 0.4661 0.1265; neighbours 1 Fe at 1.93 Å
F ×2 at 0.9631 0.4602 0.1232; neighbours 1 Fe at 1.92 Å
F ×2 at 0.9721 0.9762 0.1318; neighbours 1 Fe at 1.92 Å
Volume 63.8 Å³ per formula unit, formation energy -5.17 eV per formula unit

* * *

Relaxed crystal structures (±0.03 eV per atom)

CaZn2Fe4O8
Space group Cm (No. 8), 30 atoms in the conventional cell
Cell: a = 10.986 Å, b = 5.869 Å, c = 6.186 Å, β = 123.52 °
Ca ×2 at 0.6892 0.5000 0.9289; neighbours 6 O at 2.10–3.00 Å
Zn ×4 at 0.9105 0.2413 0.4273; neighbours 5 O at 2.02–2.09 Å
Fe ×2 at 0.9421 0.0000 0.9714; neighbours 4 O at 1.88–2.00 Å
Fe ×2 at 0.6972 0.5000 0.4742; neighbours 5 O at 1.89–2.20 Å
Fe ×2 at 0.6153 0.0000 0.8943; neighbours 6 O at 1.97–2.29 Å
Fe ×2 at 0.6212 0.0000 0.3802; neighbours 6 O at 1.91–2.20 Å
O ×2 at 0.9021 0.5000 0.6436; neighbours 2 Fe at 1.89–1.97 Å, 2 Zn at 2.06 Å
O ×2 at 0.9145 0.5000 0.2164; neighbours 1 Fe at 1.91 Å, 2 Zn at 2.02 Å, 1 Ca at 2.10 Å
O ×4 at 0.6331 0.7562 0.6231; neighbours 3 Fe at 2.03–2.29 Å, 1 Zn at 2.04 Å, 1 Ca at 2.22 Å
O ×4 at 0.6033 0.7302 0.1380; neighbours 4 Fe at 2.00–2.24 Å, 1 Ca at 2.40 Å
O ×2 at 0.8615 0.0000 0.6087; neighbours 2 Fe at 1.90–2.20 Å, 2 Zn at 2.05 Å, 1 Ca at 3.00 Å
O ×2 at 0.8376 0.0000 0.1309; neighbours 2 Fe at 1.88–2.04 Å, 2 Zn at 2.09 Å
Volume 166.3 Å³ per formula unit, formation energy -25.71 eV per formula unit

---

Ca2FeZrO6
Space group Fm-3m (No. 225), 40 atoms in the conventional cell
Cell: a = 7.760 Å
Ca ×8 at 0.7500 0.2500 0.7500; neighbours 12 O at 2.74 Å
Zr ×4 at 0.5000 0.0000 0.0000; neighbours 6 O at 2.03 Å
Fe ×4 at 0.5000 0.0000 0.5000; neighbours 6 O at 1.85 Å
O ×24 at 0.7383 0.0000 0.5000; neighbours 1 Fe at 1.85 Å, 1 Zr at 2.03 Å, 4 Ca at 2.74 Å
Volume 116.8 Å³ per formula unit, formation energy -28.10 eV per formula unit

---

CaFe2S4
Space group Fdd2 (No. 43), 56 atoms in the conventional cell
Cell: a = 11.341 Å, b = 13.131 Å, c = 7.755 Å
Ca ×8 at 0.5000 0.5000 0.5446; neighbours 8 S at 2.70–3.51 Å
Fe ×16 at 0.1349 0.3336 0.3668; neighbours 5 S at 2.30–2.58 Å
S ×16 at 0.5640 0.1236 0.3348; neighbours 2 Fe at 2.32 Å, 2 Ca at 2.70–2.87 Å
S ×16 at 0.8894 0.0905 0.1512; neighbours 3 Fe at 2.30–2.58 Å, 2 Ca at 2.85–3.51 Å
Volume 144.4 Å³ per formula unit, formation energy -6.22 eV per formula unit

* * *

NaCa3Fe4Si8O24 polymorphs (±30 kJ/mol)

a) C2, 439.3 Å³ per formula unit, relative energy 0.0 kJ/mol; a = 12.273 Å, b = 8.907 Å, c = 9.755 Å, β = 124.5 °
   Na: 8 O at 2.34–2.81 Å
   Ca: 8 O at 2.32–2.71 Å
   Fe: 6 O at 1.99–2.20 Å
   Si: 4 O at 1.57–1.68 Å
   O: 1 to 2 Si at 1.57–1.68 Å, 0 to 2 Fe at 1.99–2.20 Å, 0 to 2 Ca at 2.32–2.71 Å, 0 to 1 Na at 2.34–2.81 Å

b) C2, 485.5 Å³ per formula unit, relative energy 815.3 kJ/mol; a = 11.218 Å, b = 8.797 Å, c = 11.122 Å, β = 117.8 °
   Na: 6 O at 2.34–2.47 Å
   Ca: 6 O at 2.24–2.62 Å
   Fe: 4 to 6 O at 1.93–2.17 Å
   Si: 4 O at 1.59–1.70 Å
   O: 1 to 2 Si at 1.59–1.70 Å, 0 to 2 Fe at 1.93–2.17 Å, 0 to 1 Ca at 2.24–2.62 Å, 0 to 1 Na at 2.34–2.47 Å